Relaxed crystal structure (calculated, machine-learned potential, ±0.05 eV/atom)

LuPdIn2
Space group I4mm (No. 107), 80 atoms in the conventional cell
Cell: a = 13.433 Å, c = 9.009 Å
Lu ×8; neighbours 5 Pd at 2.98–3.86 Å, 9 In at 3.06–3.35 Å, 3 Lu at 3.83–4.00 Å
Lu ×8; neighbours 4 Pd at 2.94–3.20 Å, 10 In at 3.11–3.64 Å, 3 Lu at 3.98 Å
Lu ×2; neighbours 4 Pd at 3.13 Å, 8 In at 3.20–3.25 Å, 5 Lu at 3.83–4.25 Å
Lu ×2; neighbours 4 Pd at 2.88 Å, 8 In at 3.27 Å, 5 Lu at 3.98–4.25 Å
In ×16; neighbours 3 Pd at 2.78–2.81 Å, 4 In at 2.95–3.40 Å, 4 Lu at 3.11–3.18 Å
In ×8; neighbours 3 Pd at 2.70–2.76 Å, 6 In at 2.95–3.22 Å, 4 Lu at 3.35–3.64 Å
In ×8; neighbours 3 Pd at 2.75–2.83 Å, 6 Lu at 3.06–3.45 Å, 4 In at 3.08–3.49 Å
In ×8; neighbours 3 Pd at 2.74–2.83 Å, 5 In at 3.10–3.40 Å, 5 Lu at 3.12–3.35 Å
Pd ×4; neighbours 8 In at 2.74–2.78 Å, 4 Lu at 3.56–3.86 Å
Pd ×8; neighbours 5 In at 2.74–2.83 Å, 5 Lu at 2.94–3.20 Å
Pd ×8; neighbours 6 In at 2.70–2.83 Å, 4 Lu at 2.88–3.43 Å
Volume 81.3 Å³ per formula unit, formation energy -0.769 eV/atom